# Mixtures of solids and their lowest-energy products at 0 K (computed)

BaI2 + BiI3: no products of lower energy found
3 TcF4 + 4 Lu ⟶ 3 Tc + 4 LuF3   -3789 ± 40 kJ/mol
CsCl + Li: no products of lower energy found
ThS2 + Tm2S3: no products of lower energy found
2 Ga2Se3 + 3 Pu ⟶ 2 Ga + 2 GaSe + Pu3Se4   -917 ± 50 kJ/mol
ThSe2 + NiSe: no products of lower energy found

* * *

# Ba2CaI6 polymorphs (±6 kJ/mol)

A) C2/c, 350.0 Å³ per formula unit, energy above the lowest 61.8 kJ/mol
   Ba: 9 I at 3.36–4.09 Å
   Ca: 8 I at 3.23–3.35 Å
   I: 1 to 2 Ca at 3.23–3.35 Å, 2 to 4 Ba at 3.36–4.09 Å
B) P3, 393.5 Å³ per formula unit, energy above the lowest 41.2 kJ/mol
   Ba: 8 I at 3.36–4.12 Å
   Ca: 6 I at 3.08–3.15 Å
   I: 1 Ca at 3.08–3.15 Å, 2 to 3 Ba at 3.36–4.12 Å
C) Pbcn, 430.6 Å³ per formula unit, energy above the lowest 56.2 kJ/mol
   Ba: 6 I at 3.39–3.43 Å
   Ca: 6 I at 3.12–3.14 Å
   I: 1 Ca at 3.12–3.14 Å, 2 Ba at 3.39–3.43 Å
D) P2_1/c, 371.9 Å³ per formula unit, energy above the lowest 0.0 kJ/mol
   Ba: 8 I at 3.42–3.77 Å
   Ca: 6 I at 3.05–3.11 Å
   I: 1 Ca at 3.05–3.11 Å, 2 to 3 Ba at 3.42–3.77 Å
E) P2_1/c, 364.0 Å³ per formula unit, energy above the lowest 17.7 kJ/mol
   Ba: 9 I at 3.45–4.31 Å
   Ca: 6 I at 2.99–3.14 Å
   I: 0 to 2 Ca at 2.99–3.14 Å, 2 to 4 Ba at 3.45–4.31 Å
F) P1, 397.3 Å³ per formula unit, energy above the lowest 27.1 kJ/mol
   Ba: 8 I at 3.43–3.70 Å
   Ca: 6 I at 3.04–3.23 Å
   I: 0 to 2 Ca at 3.04–3.23 Å, 2 to 4 Ba at 3.43–3.70 Å

* * *

# Mixtures of solids and their lowest-energy products at 0 K

BiI3 + 3 Tl = Bi + 3 TlI
Formation energies (eV): BiI3 -1.59; Tl 0.00; Bi 0.00; TlI -1.28.
ΔE = 1×(0.00) + 3×(-1.28) − 1×(-1.59) − 3×(0.00) = -2.25 ± 0.14 eV

Lu2Se3 + Cr: no products of lower energy found

3 PuSe2 + 2 Cd = 2 CdSe + Pu3Se4
Formation energies (eV): PuSe2 -5.062; Cd 0.000; CdSe -1.506; Pu3Se4 -14.085.
ΔE = 2×(-1.506) + 1×(-14.085) − 3×(-5.062) − 2×(0.000) ≈ -1.91 ± 0.4 eV

HoBr3 + OsBr4: no products of lower energy found

CdS + Ca = Cd + CaS
Formation energies (eV): CdS -1.602; Ca 0.000; Cd 0.000; CaS -4.925.
ΔE = 1×(0.000) + 1×(-4.925) − 1×(-1.602) − 1×(0.000) ≈ -3.32 ± 0.1 eV

PdI2 + Ni = Pd + NiI2
Formation energies (eV): PdI2 -0.80; Ni 0.00; Pd 0.00; NiI2 -1.02.
ΔE = 1×(0.00) + 1×(-1.02) − 1×(-0.80) − 1×(0.00) = -0.22 ± 0.08 eV